## Polymorphs of Ca8Mn7TiO24 (computed, machine-learned potential, ±30 kJ/mol)

a) Pm-3m, 417.8 Å³ per formula unit, relative energy 215.2 kJ/mol; a = 7.476 Å
   Ca: 12 O at 2.62–2.66 Å
   Ti: 6 O at 1.90 Å
   Mn: 6 O at 1.84–1.87 Å
   O: 1 to 2 Mn at 1.84–1.87 Å, 0 to 1 Ti at 1.90 Å, 4 Ca at 2.62–2.66 Å

b) Pm, 414.0 Å³ per formula unit, relative energy 0.0 kJ/mol; a = 10.504 Å, b = 14.888 Å, c = 10.589 Å, β = 90.0 °
   Ca: 10 to 12 O at 2.29–3.15 Å
   Ti: 6 O at 1.92–1.95 Å
   Mn: 6 O at 1.86–1.92 Å
   O: 0 to 2 Ti at 1.92–1.95 Å, 3 to 4 Ca at 2.29–3.15 Å, 0 to 2 Mn at 1.86–1.92 Å

* * *

## Polymorphs of Ca8Mn8O21 (±20 kJ/mol)

a) P1, 424.1 Å³ per formula unit, relative energy 7.6 kJ/mol; a = 7.465 Å, b = 7.517 Å, c = 7.575 Å, α = 86.1 °, β = 89.8 °, γ = 89.7 °
   Ca: 8 to 11 O at 2.24–3.15 Å
   Mn: 4 to 6 O at 1.82–2.04 Å
   O: 2 Mn at 1.82–2.04 Å, 2 to 4 Ca at 2.24–3.15 Å

b) P1, 433.2 Å³ per formula unit, relative energy 0.0 kJ/mol; a = 10.738 Å, b = 10.788 Å, c = 14.960 Å, α = 89.9 °, β = 89.6 °, γ = 89.4 °
   Ca: 7 to 11 O at 2.24–3.15 Å
   Mn: 4 to 6 O at 1.80–2.32 Å
   O: 1 to 2 Mn at 1.80–2.32 Å, 2 to 4 Ca at 2.24–3.15 Å

* * *

## Polymorphs of Ca9Co4Y3O24 (±6 kcal/mol)

1) P1, 494.5 Å³ per formula unit, energy above the lowest 0.0 kcal/mol
   Ca: 8 O at 2.33–2.67 Å
   Y: 8 O at 2.28–2.56 Å
   Co: 6 O at 1.79–1.94 Å
   O: 1 Co at 1.79–1.94 Å, 0 to 2 Y at 2.28–2.56 Å, 2 to 4 Ca at 2.33–2.67 Å

2) P1, 494.0 Å³ per formula unit, energy above the lowest 0.6 kcal/mol
   Ca: 8 O at 2.33–2.64 Å
   Y: 8 O at 2.28–2.58 Å
   Co: 6 O at 1.79–1.93 Å
   O: 1 Co at 1.79–1.93 Å, 0 to 2 Y at 2.28–2.58 Å, 2 to 4 Ca at 2.33–2.64 Å